Crystal structures (computed, ±0.05 eV/atom)

### DyCu6Al6
Space group Immm (No. 71), 26 atoms in the conventional cell
Cell: a = 5.032 Å, b = 8.549 Å, c = 8.689 Å
Dy ×2 at 0.5000 0.0000 0.0000
Al ×4 at 0.5000 0.0000 0.6515
Al ×4 at 0.0000 0.8464 0.5000
Al ×4 at 0.0000 0.0000 0.2006
Cu ×8 at 0.7500 0.2500 0.2500
Cu ×4 at 0.5000 0.2698 0.5000
Volume 186.9 Å³ per formula unit, formation energy -0.367 eV/atom

### ErCuAl
Space group P-62m (No. 189), 9 atoms in the conventional cell
Cell: a = 6.939 Å, c = 3.976 Å
Er ×3 at 0.4159 0.0000 0.0000
Al ×3 at 0.7624 0.0000 0.5000
Cu ×2 at 0.3333 0.6667 0.5000
Cu ×1 at 0.0000 0.0000 0.0000
Volume 55.3 Å³ per formula unit, formation energy -0.483 eV/atom
Same arrangement of atoms: LiYGe, TiCoSi, ZrRuSi, YAgSi

### EuCu4Al8
Space group I4/mmm (No. 139), 26 atoms in the conventional cell
Cell: a = 8.824 Å, c = 5.140 Å
Eu ×2 at 0.5000 0.5000 0.5000
Al ×8 at 0.8478 0.5000 0.5000
Al ×8 at 0.2787 0.5000 0.0000
Cu ×8 at 0.2500 0.2500 0.7500
Volume 200.1 Å³ per formula unit, formation energy -0.292 eV/atom
Same arrangement of atoms: DyCr4Al8, HoMn4Al8, HfFe4Al8, EuFe4Al8

### KCuAlF6
Space group Pnma (No. 62), 36 atoms in the conventional cell
Cell: a = 6.648 Å, b = 7.000 Å, c = 9.679 Å
K ×4 at 0.4868 0.2500 0.8816
Al ×4 at 0.0000 0.0000 0.0000
Cu ×4 at 0.8151 0.2500 0.2623
F ×8 at 0.1138 0.0090 0.8323
F ×8 at 0.2368 0.0575 0.0759
F ×4 at 0.5742 0.2500 0.1630
F ×4 at 0.9327 0.2500 0.9871
Volume 112.6 Å³ per formula unit, formation energy -3.095 eV/atom

### Li2CuAlF6
Space group Fm-3m (No. 225), 40 atoms in the conventional cell
Cell: a = 7.821 Å
Li ×8 at 0.7500 0.2500 0.2500
Al ×4 at 0.0000 0.0000 0.0000
Cu ×4 at 0.0000 0.0000 0.5000
F ×24 at 0.7276 0.0000 0.5000
Volume 119.6 Å³ per formula unit, formation energy -2.822 eV/atom
Same arrangement of atoms: NaTl2InF6

### Na2CuAlF6
Space group Fm-3m (No. 225), 40 atoms in the conventional cell
Cell: a = 7.875 Å
Na ×8 at 0.2500 0.2500 0.2500
Al ×4 at 0.5000 0.0000 0.0000
Cu ×4 at 0.0000 0.0000 0.0000
F ×24 at 0.7267 0.0000 0.0000
Volume 122.1 Å³ per formula unit, formation energy -2.959 eV/atom
Same arrangement of atoms: Cs2LiBiCl6, Rb2HgRhF6, Sr2CeHfO6, RbK2TaI6

### Cu3Al5Si6O21F6
Space group P2_12_12_1 (No. 19), 164 atoms in the conventional cell
Cell: a = 8.779 Å, b = 13.818 Å, c = 14.237 Å
Al ×4 at 0.3814 0.4546 0.7790
Al ×4 at 0.3650 0.4531 0.1152
Al ×4 at 0.3723 0.4535 0.4461
Al ×4 at 0.1443 0.9538 0.6208
Al ×4 at 0.1405 0.9574 0.9435
Cu ×4 at 0.8445 0.2490 0.8706
Cu ×4 at 0.8476 0.2522 0.2030
Cu ×4 at 0.8512 0.2512 0.5382
Si ×4 at 0.5529 0.3507 0.6151
Si ×4 at 0.5514 0.3510 0.9494
Si ×4 at 0.5612 0.3510 0.2795
Si ×4 at 0.0547 0.3518 0.7209
Si ×4 at 0.0476 0.3529 0.0541
Si ×4 at 0.0555 0.3564 0.3906
O ×4 at 0.4831 0.7451 0.8397
O ×4 at 0.4937 0.7492 0.1698
O ×4 at 0.4844 0.7490 0.4968
O ×4 at 0.7632 0.8481 0.7573
O ×4 at 0.7566 0.8488 0.0886
O ×4 at 0.7608 0.8505 0.4285
O ×4 at 0.7392 0.3493 0.5921
O ×4 at 0.7375 0.3473 0.9280
O ×4 at 0.7403 0.3441 0.2627
O ×4 at 0.0369 0.8478 0.6776
O ×4 at 0.0353 0.8522 0.0071
O ×4 at 0.0219 0.8410 0.3431
O ×4 at 0.5441 0.8494 0.6487
O ×4 at 0.5331 0.8484 0.9898
O ×4 at 0.5428 0.8505 0.3187
O ×4 at 0.9880 0.9436 0.8449
O ×4 at 0.9781 0.9515 0.1624
O ×4 at 0.9943 0.9430 0.5146
O ×4 at 0.0135 0.0584 0.6539
O ×4 at 0.0053 0.0583 0.9847
O ×4 at 0.9915 0.0662 0.3233
F ×4 at 0.2534 0.5332 0.7156
F ×4 at 0.2503 0.5321 0.0472
F ×4 at 0.2648 0.5351 0.3788
F ×4 at 0.7513 0.5406 0.6086
F ×4 at 0.7477 0.5347 0.9483
F ×4 at 0.7516 0.5416 0.2821
Volume 431.8 Å³ per formula unit, formation energy -2.786 eV/atom

### CuAl2Si2O8F
Space group P2_1/c (No. 14), 56 atoms in the conventional cell
Cell: a = 4.786 Å, b = 8.865 Å, c = 14.801 Å, β = 108.80 °
Al ×4 at 0.3445 0.6290 0.9507
Al ×4 at 0.0412 0.3695 0.4501
Cu ×4 at 0.1176 0.6411 0.7509
Si ×4 at 0.4470 0.9384 0.8547
Si ×4 at 0.7563 0.0631 0.3527
O ×4 at 0.7415 0.9876 0.9414
O ×4 at 0.6321 0.0180 0.4392
O ×4 at 0.8441 0.5318 0.6451
O ×4 at 0.9512 0.4675 0.1435
O ×4 at 0.4929 0.9743 0.7510
O ×4 at 0.3876 0.7569 0.8553
O ×4 at 0.8243 0.2430 0.3525
O ×4 at 0.6236 0.7551 0.0248
F ×4 at 0.9360 0.2523 0.5334
Volume 148.6 Å³ per formula unit, formation energy -2.816 eV/atom


Crystal structures (±0.05 eV per atom)

### CuAl2Si2O7F2
Space group Pnma (No. 62), 56 atoms in the conventional cell
Cell: a = 8.832 Å, b = 14.023 Å, c = 4.733 Å
Al ×8 at 0.3684 0.4505 0.5960; neighbours 2 F at 1.80 Å, 4 O at 1.86–1.90 Å
Cu ×4 at 0.8571 0.2500 0.8662; neighbours 5 O at 1.94–2.36 Å
Si ×8 at 0.5616 0.3537 0.0958; neighbours 4 O at 1.62–1.65 Å
O ×4 at 0.4756 0.7500 0.7555; neighbours 2 Si at 1.65 Å, 1 Cu at 2.36 Å
O ×8 at 0.7575 0.8536 0.5341; neighbours 1 Si at 1.62 Å, 1 Al at 1.86 Å, 1 Cu at 1.94 Å
O ×8 at 0.0342 0.8563 0.3042; neighbours 1 Si at 1.62 Å, 1 Al at 1.86 Å, 1 Cu at 1.95 Å
O ×8 at 0.9868 0.9419 0.8002; neighbours 1 Si at 1.63 Å, 2 Al at 1.90 Å
F ×8 at 0.2537 0.5317 0.3954; neighbours 2 Al at 1.80 Å
Volume 146.5 Å³ per formula unit, formation energy -43.39 eV per formula unit

### RbCuAlF6
Space group Pnma (No. 62), 36 atoms in the conventional cell
Cell: a = 6.770 Å, b = 7.043 Å, c = 9.856 Å
Rb ×4 at 0.5170 0.7500 0.6236; neighbours 13 F at 2.93–3.56 Å
Al ×4 at 0.5000 0.5000 0.0000; neighbours 6 F at 1.78–1.82 Å
Cu ×4 at 0.6979 0.7500 0.2601; neighbours 6 F at 1.88–2.12 Å
F ×8 at 0.7744 0.5565 0.4160; neighbours 1 Al at 1.78 Å, 1 Cu at 2.12 Å, 2 Rb at 2.95–3.01 Å
F ×4 at 0.0587 0.7500 0.5225; neighbours 2 Al at 1.82 Å, 2 Rb at 3.26–3.50 Å
F ×8 at 0.6277 0.9994 0.1591; neighbours 1 Al at 1.79 Å, 1 Cu at 2.07 Å, 2 Rb at 2.94–3.00 Å
F ×4 at 0.9406 0.7500 0.1685; neighbours 2 Cu at 1.88 Å, 3 Rb at 2.93–3.56 Å
Volume 117.5 Å³ per formula unit, formation energy -27.97 eV per formula unit

### Fe7Cu24Al39
Space group P1 (No. 1), 140 atoms in the conventional cell
Cell: a = 12.539 Å, b = 12.622 Å, c = 12.688 Å, α = 85.47 °, β = 87.41 °, γ = 85.17 °
Al: neighbours 1 to 6 Cu at 2.41–3.15 Å, 0 to 3 Fe at 2.39–3.28 Å, 1 to 8 Al at 2.51–3.02 Å
Fe: neighbours 0 to 12 Fe at 2.33–3.27 Å, 0 to 10 Al at 2.39–3.28 Å, 0 to 5 Cu at 2.52–3.41 Å
Cu: neighbours 5 to 11 Al at 2.41–3.15 Å, 0 to 4 Fe at 2.52–3.41 Å, 0 to 5 Cu at 2.42–3.23 Å
Volume 996.5 Å³ per formula unit, formation energy -3.62 eV per formula unit

### FeCu2Al7
Space group P4/mnc (No. 128), 40 atoms in the conventional cell
Cell: a = 6.297 Å, c = 14.726 Å
Al ×4 at 0.5000 0.5000 0.1334; neighbours 1 Fe at 2.44 Å, 4 Cu at 2.66 Å, 8 Al at 2.92–2.96 Å
Al ×16 at 0.4148 0.2065 0.5999; neighbours 1 Fe at 2.43 Å, 3 Cu at 2.51–2.59 Å, 7 Al at 2.72–2.96 Å
Al ×8 at 0.6623 0.1623 0.2500; neighbours 2 Fe at 2.47 Å, 7 Al at 2.72–2.92 Å
Fe ×4 at 0.5000 0.5000 0.2994; neighbours 9 Al at 2.43–2.47 Å
Cu ×8 at 0.2725 0.9165 0.5000; neighbours 8 Al at 2.51–2.66 Å, 3 Cu at 2.54–3.05 Å
Volume 146.0 Å³ per formula unit, formation energy -2.28 eV per formula unit